Crystal structures (calculated, ±5 kJ/mol per atom)

Tm3SbO7
Space group Cmcm (No. 63), 44 atoms in the conventional cell
Cell: a = 7.316 Å, b = 10.355 Å, c = 7.376 Å
Tm ×8 at 0.2342 0.7342 0.7500; neighbours 7 O at 2.17–2.42 Å
Tm ×4 at 0.0000 0.0000 0.5000; neighbours 8 O at 2.28–2.57 Å
Sb ×4 at 0.0000 0.5000 0.5000; neighbours 6 O at 1.96–1.98 Å
O ×4 at 0.0000 0.8629 0.7500; neighbours 4 Tm at 2.17–2.33 Å
O ×4 at 0.0000 0.5692 0.7500; neighbours 2 Sb at 1.98 Å, 2 Tm at 2.42 Å
O ×16 at 0.3018 0.8749 0.5298; neighbours 1 Sb at 1.96 Å, 3 Tm at 2.24–2.57 Å
O ×4 at 0.0000 0.1300 0.7500; neighbours 4 Tm at 2.22–2.28 Å
Volume 139.7 Å³ per formula unit, formation energy −3531 kJ/mol

---

IrO3
Space group Pnma (No. 62), 16 atoms in the conventional cell
Cell: a = 5.008 Å, b = 7.053 Å, c = 4.829 Å
Ir ×4 at 0.0000 0.0000 0.5000; neighbours 6 O at 1.90 Å
O ×8 at 0.8316 0.0720 0.1606; neighbours 2 Ir at 1.90 Å
O ×4 at 0.0337 0.7500 0.3504; neighbours 2 Ir at 1.91 Å
Volume 42.6 Å³ per formula unit, formation energy −161 kJ/mol

---

CdTiO3
Space group Amm2 (No. 38), 10 atoms in the conventional cell
Cell: a = 3.562 Å, b = 3.817 Å, c = 10.175 Å
Ti ×2 at 0.5000 0.5000 0.1280; neighbours 5 O at 1.76–1.95 Å
Cd ×2 at 0.0000 0.5000 0.4334; neighbours 6 O at 2.24–2.39 Å
O ×2 at 0.5000 0.5000 0.3006; neighbours 1 Ti at 1.76 Å, 2 Cd at 2.24 Å
O ×2 at 0.0000 0.5000 0.0497; neighbours 2 Ti at 1.95 Å, 2 Cd at 2.25 Å
O ×2 at 0.5000 0.0000 0.0904; neighbours 2 Ti at 1.95 Å, 2 Cd at 2.39 Å
Volume 69.2 Å³ per formula unit, formation energy −1176 kJ/mol

---

BaMnSb2
Space group Imm2 (No. 44), 16 atoms in the conventional cell
Cell: a = 4.449 Å, b = 24.177 Å, c = 4.508 Å
Ba ×4 at 0.0000 0.6129 0.0066; neighbours 8 Sb at 3.52–3.58 Å, 4 Mn at 3.98–4.02 Å, 4 Ba at 4.45–4.51 Å
Mn ×4 at 0.0000 0.7505 0.5081; neighbours 4 Sb at 2.78 Å, 4 Mn at 3.17 Å, 4 Ba at 3.98–4.02 Å
Sb ×4 at 0.0000 0.8185 0.0082; neighbours 4 Mn at 2.78 Å, 4 Ba at 3.57 Å
Sb ×2 at 0.5000 0.5000 0.9405; neighbours 2 Sb at 2.94 Å, 4 Ba at 3.53 Å
Sb ×2 at 0.0000 0.5000 0.5138; neighbours 2 Sb at 2.94 Å, 4 Ba at 3.52–3.56 Å
Volume 121.2 Å³ per formula unit, formation energy −305 kJ/mol


OsGe3
Space group Fm-3m (No. 225), 16 atoms in the conventional cell
Cell: a = 6.312 Å
Ge ×8 at 0.7500 0.7500 0.7500; neighbours 4 Os at 2.73 Å, 4 Ge at 2.73 Å
Ge ×4 at 0.5000 0.0000 0.0000; neighbours 8 Ge at 2.73 Å, 6 Os at 3.16 Å
Os ×4 at 0.5000 0.5000 0.0000; neighbours 14 Ge at 2.73–3.16 Å
Volume 62.9 Å³ per formula unit, formation energy 210 kJ/mol

---

LiMnF3
Space group Pbca (No. 61), 80 atoms in the conventional cell
Cell: a = 5.647 Å, b = 18.979 Å, c = 9.144 Å
Li ×8 at 0.8248 0.4675 0.1679; neighbours 4 F at 1.85–1.90 Å
Li ×8 at 0.0329 0.2731 0.1669; neighbours 4 F at 1.78–1.90 Å
Mn ×8 at 0.8279 0.3793 0.4639; neighbours 6 F at 2.03–2.26 Å
Mn ×8 at 0.8320 0.3799 0.8457; neighbours 6 F at 2.02–2.19 Å
F ×8 at 0.1469 0.4489 0.1671; neighbours 2 Li at 1.85 Å, 1 Mn at 2.06 Å
F ×8 at 0.6726 0.4324 0.6635; neighbours 1 Li at 1.90 Å, 3 Mn at 2.14–2.26 Å
F ×8 at 0.6537 0.4291 0.0153; neighbours 1 Li at 1.85 Å, 2 Mn at 2.07 Å
F ×8 at 0.9976 0.3264 0.6596; neighbours 1 Li at 1.90 Å, 3 Mn at 2.14–2.26 Å
F ×8 at 0.5176 0.3203 0.5111; neighbours 1 Li at 1.86 Å, 2 Mn at 2.02–2.12 Å
F ×8 at 0.8406 0.3042 0.3067; neighbours 2 Li at 1.78–1.85 Å, 1 Mn at 2.03 Å
Volume 61.2 Å³ per formula unit, formation energy -1458 kJ/mol

---

CaRe2O10
Space group C2/c (No. 15), 104 atoms in the conventional cell
Cell: a = 18.967 Å, b = 7.306 Å, c = 14.365 Å, β = 119.92 °
Ca ×8 at 0.6594 0.3913 0.4815; neighbours 7 O at 2.31–2.70 Å
Re ×8 at 0.3234 0.1165 0.4478; neighbours 4 O at 1.71–1.78 Å
Re ×8 at 0.5783 0.4956 0.6849; neighbours 4 O at 1.70–1.74 Å
O ×8 at 0.4332 0.2771 0.7848; neighbours 1 Re at 1.70 Å
O ×8 at 0.6646 0.7055 0.4650; neighbours 1 Re at 1.74 Å, 1 Ca at 2.31 Å
O ×8 at 0.2509 0.1740 0.3196; neighbours 1 Re at 1.71 Å
O ×8 at 0.7085 0.9466 0.8228; neighbours 1 Ca at 2.70 Å
O ×8 at 0.2061 0.4129 0.0133; neighbours 1 Re at 1.78 Å, 2 Ca at 2.35–2.52 Å
O ×8 at 0.3682 0.3781 0.1971; neighbours 1 Re at 1.74 Å, 1 Ca at 2.35 Å
O ×8 at 0.4823 0.5914 0.6090; neighbours 1 Re at 1.74 Å, 1 Ca at 2.33 Å
O ×8 at 0.5872 0.9232 0.5501; neighbours 1 Re at 1.71 Å
O ×8 at 0.5242 0.9489 0.7976; neighbours 1 O at 1.21 Å
O ×8 at 0.8714 0.9959 0.8888; neighbours 1 Re at 1.74 Å, 1 Ca at 2.34 Å
Volume 215.7 Å³ per formula unit, formation energy -1875 kJ/mol

---

Na14Sc3Ta5Si12O48
Space group P1 (No. 1), 246 atoms in the conventional cell
Cell: a = 9.008 Å, b = 15.606 Å, c = 21.823 Å, α = 89.72 °, β = 89.93 °, γ = 90.00 °
Na: neighbours 6 to 8 O at 2.31–3.04 Å
Sc: neighbours 6 O at 2.00–2.20 Å
Ta: neighbours 6 O at 1.91–2.06 Å
Si: neighbours 4 O at 1.57–1.68 Å
O: neighbours 1 Si at 1.57–1.68 Å, 0 to 1 Ta at 1.91–2.06 Å, 0 to 3 Na at 2.31–3.04 Å, 0 to 1 Sc at 2.00–2.20 Å
Volume 1022.6 Å³ per formula unit, formation energy -23746 kJ/mol